Relaxed crystal structures (computed, machine-learned potential, ±1.2 kcal/mol per atom)

### H8N2S2O5
Space group P1 (No. 1), 68 atoms in the conventional cell
Cell: a = 5.993 Å, b = 7.144 Å, c = 14.629 Å, α = 90.28 °, β = 90.45 °, γ = 90.22 °
H: neighbours 1 N at 1.02 Å
S: neighbours 2 to 3 O at 1.45–1.52 Å, 1 S at 2.19 Å
N: neighbours 4 H at 1.02 Å
O: neighbours 1 S at 1.45–1.52 Å
Volume 156.6 Å³ per formula unit, formation energy -335 kcal/mol

### H7NS2O8
Space group P2_1/c (No. 14), 72 atoms in the conventional cell
Cell: a = 7.498 Å, b = 12.358 Å, c = 7.606 Å, β = 94.28 °
H ×4 at 0.6581 0.2340 0.6872
H ×4 at 0.9664 0.8242 0.1821
H ×4 at 0.8340 0.0478 0.1279
H ×4 at 0.6435 0.6249 0.0334
H ×4 at 0.8387 0.6022 0.1486
H ×4 at 0.6816 0.5069 0.1346
H ×4 at 0.6515 0.6194 0.2530
S ×4 at 0.7982 0.3155 0.9008
S ×4 at 0.7093 0.8957 0.1377
N ×4 at 0.7033 0.5886 0.1429
O ×4 at 0.9116 0.3925 0.8166
O ×4 at 0.7209 0.3605 0.0544
O ×4 at 0.8880 0.2131 0.9383
O ×4 at 0.6329 0.2934 0.7705
O ×4 at 0.6539 0.8210 0.0013
O ×4 at 0.5833 0.9315 0.2562
O ×4 at 0.8672 0.8495 0.2553
O ×4 at 0.7886 0.9924 0.0407
Volume 175.7 Å³ per formula unit, formation energy -479 kcal/mol

### HNSO4
Space group P1 (No. 1), 56 atoms in the conventional cell
Cell: a = 4.569 Å, b = 13.190 Å, c = 13.315 Å, α = 117.00 °, β = 90.42 °, γ = 90.71 °
H ×1 at 0.0571 0.4229 0.5570
H ×1 at 0.9398 0.5780 0.4455
H ×1 at 0.4512 0.9225 0.0545
H ×1 at 0.5504 0.0697 0.9451
H ×1 at 0.2596 0.1137 0.7526
H ×1 at 0.7585 0.8891 0.2462
H ×1 at 0.2434 0.6194 0.2597
H ×1 at 0.7343 0.3794 0.7428
S ×1 at 0.7210 0.3509 0.4329
S ×1 at 0.2769 0.6500 0.5692
S ×1 at 0.7722 0.8477 0.9287
S ×1 at 0.2309 0.1430 0.0710
S ×1 at 0.6991 0.0594 0.6900
S ×1 at 0.3184 0.9433 0.3078
S ×1 at 0.7978 0.5719 0.1938
S ×1 at 0.1781 0.4325 0.8083
N ×1 at 0.8906 0.2422 0.3294
N ×1 at 0.1075 0.7574 0.6741
N ×1 at 0.5913 0.7404 0.8237
N ×1 at 0.4123 0.2516 0.1744
N ×1 at 0.8335 0.8543 0.4945
N ×1 at 0.1727 0.1457 0.5030
N ×1 at 0.7916 0.3760 0.9634
N ×1 at 0.3229 0.6552 0.0100
O ×1 at 0.7570 0.4471 0.4119
O ×1 at 0.2450 0.5530 0.5889
O ×1 at 0.7469 0.9452 0.9096
O ×1 at 0.2629 0.0465 0.0915
O ×1 at 0.3371 0.1838 0.5672
O ×1 at 0.6663 0.8163 0.4314
O ×1 at 0.1576 0.6943 0.0712
O ×1 at 0.7546 0.2886 0.9434
O ×1 at 0.4375 0.3107 0.4409
O ×1 at 0.5589 0.6916 0.5613
O ×1 at 0.0513 0.8054 0.9356
O ×1 at 0.9490 0.1841 0.0657
O ×1 at 0.8948 0.3670 0.5392
O ×1 at 0.1004 0.6348 0.4638
O ×1 at 0.6018 0.8631 0.0342
O ×1 at 0.3934 0.1260 0.9637
O ×1 at 0.7966 0.0722 0.5925
O ×1 at 0.2138 0.9307 0.4046
O ×1 at 0.6862 0.6013 0.1085
O ×1 at 0.2877 0.4121 0.9003
O ×1 at 0.5730 0.9469 0.6578
O ×1 at 0.4425 0.0561 0.3405
O ×1 at 0.9121 0.4571 0.1464
O ×1 at 0.0598 0.5456 0.8467
O ×1 at 0.4475 0.1473 0.7424
O ×1 at 0.5730 0.8563 0.2588
O ×1 at 0.0665 0.6560 0.2481
O ×1 at 0.9121 0.3458 0.7582
O ×1 at 0.9223 0.0934 0.7782
O ×1 at 0.1008 0.9077 0.2174
O ×1 at 0.5950 0.5961 0.2851
O ×1 at 0.3853 0.4018 0.7172
Volume 89.4 Å³ per formula unit, formation energy -106 kcal/mol

### H10N2SO4
Space group P2_1/c (No. 14), 68 atoms in the conventional cell
Cell: a = 6.311 Å, b = 8.033 Å, c = 12.286 Å, β = 98.53 °
H ×4 at 0.4141 0.0533 0.1874
H ×4 at 0.3166 0.9169 0.1056
H ×4 at 0.8112 0.1974 0.1963
H ×4 at 0.8062 0.2824 0.0680
H ×4 at 0.9410 0.3776 0.1789
H ×4 at 0.6746 0.3772 0.1592
H ×4 at 0.6656 0.7077 0.1087
H ×4 at 0.9168 0.7592 0.0866
H ×4 at 0.7040 0.8583 0.0169
H ×4 at 0.7719 0.8886 0.1539
S ×4 at 0.7309 0.0396 0.3812
N ×4 at 0.8074 0.3059 0.1509
N ×4 at 0.7647 0.8034 0.0909
O ×4 at 0.7999 0.2142 0.4222
O ×4 at 0.4940 0.0562 0.3344
O ×4 at 0.8442 0.0137 0.2806
O ×4 at 0.3673 0.0317 0.1095
Volume 154.0 Å³ per formula unit, formation energy -324 kcal/mol

### H3NSO3
Space group Pbca (No. 61), 64 atoms in the conventional cell
Cell: a = 7.959 Å, b = 7.969 Å, c = 9.185 Å
H ×8 at 0.9262 0.7494 0.1329
H ×8 at 0.9044 0.1446 0.4273
H ×8 at 0.0154 0.6963 0.4748
S ×8 at 0.6661 0.9072 0.3293
N ×8 at 0.4612 0.2607 0.0785
O ×8 at 0.5559 0.0497 0.3208
O ×8 at 0.2983 0.1758 0.8056
O ×8 at 0.3062 0.9269 0.0733
Volume 72.8 Å³ per formula unit, formation energy -179 kcal/mol

### H13N3S2O8
Space group P-1 (No. 2), 104 atoms in the conventional cell
Cell: a = 8.219 Å, b = 10.091 Å, c = 11.457 Å, α = 90.48 °, β = 109.95 °, γ = 100.52 °
H ×2 at 0.1454 0.8679 0.9392
H ×2 at 0.1405 0.4304 0.8377
H ×2 at 0.1304 0.9341 0.5753
H ×2 at 0.1369 0.2649 0.8161
H ×2 at 0.1215 0.3655 0.6975
H ×2 at 0.1366 0.7675 0.5680
H ×2 at 0.0370 0.1734 0.5278
H ×2 at 0.1535 0.8616 0.4504
H ×2 at 0.0461 0.6727 0.2475
H ×2 at 0.9843 0.3477 0.2925
H ×2 at 0.4005 0.8191 0.8526
H ×2 at 0.4292 0.6721 0.9082
H ×2 at 0.1343 0.9353 0.0705
H ×2 at 0.1852 0.4394 0.3568
H ×2 at 0.1581 0.2705 0.3366
H ×2 at 0.5018 0.9906 0.7258
H ×2 at 0.1264 0.3632 0.2133
H ×2 at 0.5972 0.8052 0.9596
H ×2 at 0.1559 0.7738 0.0627
H ×2 at 0.0325 0.1824 0.0211
H ×2 at 0.5339 0.7347 0.8129
H ×2 at 0.5083 0.4999 0.7801
H ×2 at 0.3932 0.3137 0.6144
H ×2 at 0.4144 0.6906 0.4064
H ×2 at 0.4236 0.1725 0.5602
H ×2 at 0.4634 0.7714 0.2910
S ×2 at 0.2858 0.5522 0.5877
S ×2 at 0.2774 0.0497 0.8034
S ×2 at 0.2640 0.5323 0.0764
S ×2 at 0.2677 0.0349 0.3049
N ×2 at 0.0874 0.3468 0.7754
N ×2 at 0.0962 0.8469 0.5173
N ×2 at 0.1130 0.3545 0.2990
N ×2 at 0.4924 0.7582 0.8833
N ×2 at 0.1011 0.8485 0.0130
N ×2 at 0.4866 0.2560 0.6204
O ×2 at 0.2166 0.9038 0.8113
O ×2 at 0.2392 0.5779 0.9528
O ×2 at 0.2019 0.6267 0.6542
O ×2 at 0.2357 0.1297 0.8938
O ×2 at 0.2140 0.4052 0.5797
O ×2 at 0.1906 0.0865 0.6763
O ×2 at 0.2103 0.8902 0.3065
O ×2 at 0.2533 0.5969 0.4612
O ×2 at 0.5265 0.9389 0.6597
O ×2 at 0.2109 0.6195 0.1526
O ×2 at 0.5317 0.4546 0.8614
O ×2 at 0.2409 0.1134 0.4011
O ×2 at 0.4786 0.5761 0.6586
O ×2 at 0.4714 0.0758 0.8312
O ×2 at 0.1861 0.3905 0.0745
O ×2 at 0.1977 0.0830 0.1819
Volume 218.9 Å³ per formula unit, formation energy -587 kcal/mol

### H5NS2O7
Space group P2_1/c (No. 14), 60 atoms in the conventional cell
Cell: a = 7.277 Å, b = 10.661 Å, c = 8.458 Å, β = 106.62 °
H ×4 at 0.3959 0.0458 0.7176
H ×4 at 0.9151 0.2477 0.8984
H ×4 at 0.9184 0.1500 0.0542
H ×4 at 0.7859 0.2784 0.0269
H ×4 at 0.7229 0.1608 0.8912
S ×4 at 0.5866 0.8959 0.8277
S ×4 at 0.8169 0.9432 0.6127
N ×4 at 0.8351 0.2084 0.9671
O ×4 at 0.4397 0.8080 0.8251
O ×4 at 0.7612 0.8961 0.9561
O ×4 at 0.5088 0.0311 0.8170
O ×4 at 0.8089 0.0718 0.6588
O ×4 at 0.9779 0.8728 0.7097
O ×4 at 0.7724 0.9183 0.4387
O ×4 at 0.6263 0.8767 0.6541
Volume 157.2 Å³ per formula unit, formation energy -391 kcal/mol

### H6N2S2O3
Space group C2 (No. 5), 52 atoms in the conventional cell
Cell: a = 9.824 Å, b = 6.476 Å, c = 8.946 Å, β = 92.36 °
H ×4 at 0.1882 0.4789 0.1987
H ×4 at 0.0850 0.2740 0.1750
H ×4 at 0.1603 0.3842 0.0285
H ×4 at 0.7521 0.7431 0.1555
H ×4 at 0.4721 0.5030 0.4096
H ×4 at 0.0793 0.8192 0.4719
S ×4 at 0.8591 0.4369 0.4844
S ×4 at 0.8323 0.3297 0.2719
N ×4 at 0.1722 0.3443 0.1396
N ×2 at 0.0000 0.8651 0.0000
N ×2 at 0.0000 0.9116 0.5000
O ×4 at 0.1918 0.7567 0.2595
O ×4 at 0.9296 0.1610 0.2484
O ×4 at 0.8578 0.4975 0.1661
Volume 142.2 Å³ per formula unit, formation energy -155 kcal/mol